Relaxed crystal structures (calculated, ±0.03 eV/atom)

CaCu3Sn4O12
Space group Im-3 (No. 204), 40 atoms in the conventional cell
Cell: a = 7.620 Å
Ca ×2; neighbours 12 O at 2.68 Å
Cu ×6; neighbours 4 O at 1.97 Å
Sn ×8; neighbours 6 O at 2.04 Å
O ×24; neighbours 1 Cu at 1.97 Å, 2 Sn at 2.04 Å, 1 Ca at 2.68 Å
Volume 221.2 Å³ per formula unit, formation energy -1.791 eV/atom

CaMn7O8
Space group C2/m (No. 12), 32 atoms in the conventional cell
Cell: a = 10.939 Å, b = 6.319 Å, c = 5.465 Å, β = 109.49 °
Ca ×2; neighbours 6 O at 2.29 Å
Mn ×4; neighbours 6 O at 2.23 Å
Mn ×4; neighbours 6 O at 2.17–2.25 Å
Mn ×4; neighbours 6 O at 2.23–2.24 Å
Mn ×2; neighbours 6 O at 2.22 Å
O ×4; neighbours 5 Mn at 2.18–2.24 Å, 1 Ca at 2.29 Å
O ×8; neighbours 5 Mn at 2.17–2.25 Å, 1 Ca at 2.29 Å
O ×4; neighbours 6 Mn at 2.22–2.24 Å
Volume 178.1 Å³ per formula unit, formation energy -2.192 eV/atom